Mixtures of solids and their lowest-energy products at 0 K (computed)

VCl5 + ScCl3: no products of lower energy found
3 PbCl2 + 2 Ti -> 3 Pb + 2 TiCl3   -3.82 ± 0.2 eV
Pr2S3 + Ir2S3: no products of lower energy found
27 PdS + 27 P2S3 -> 8 P4S7 + 5 Pd3P2S8 + 12 PdPS   -9.01 ± 0.9 eV
ThS2 + Pb: no products of lower energy found
2 As2Se3 + 3 Sn -> 4 As + 3 SnSe2   -2.49 ± 0.5 eV
3 UCl6 + 2 Bi -> 2 BiCl3 + 3 UCl4   -6.18 ± 0.5 eV
As2Se3 + 3 La2Se3 -> 2 As + 6 LaSe2   -0.90 ± 0.8 eV
BF3 + Er -> B + ErF3   -5.58 ± 0.1 eV
SnI2 + SrI2: no products of lower energy found